## Relaxed crystal structure (calculated, ±1.2 kcal/mol per atom)

Ca3Be2H10P4O20
Space group P-1 (No. 2), 39 atoms in the conventional cell
Cell: a = 7.023 Å, b = 7.284 Å, c = 7.646 Å, α = 101.69 °, β = 94.79 °, γ = 96.76 °
Ca ×2 at 0.0239 0.2904 0.6090; neighbours 8 O at 2.30–2.97 Å
Ca ×1 at 0.0000 0.0000 0.0000; neighbours 8 O at 2.30–3.04 Å
Be ×2 at 0.5158 0.2656 0.5804; neighbours 4 O at 1.60–1.63 Å
P ×2 at 0.3160 0.9561 0.6987; neighbours 4 O at 1.52–1.57 Å
P ×2 at 0.7311 0.6441 0.6985; neighbours 4 O at 1.52–1.55 Å
H ×2 at 0.5008 0.8462 0.8826; neighbours 1 O at 0.99 Å
H ×2 at 0.3723 0.4819 0.8318; neighbours 1 O at 0.98 Å
H ×2 at 0.2733 0.3598 0.9531; neighbours 1 O at 0.98 Å
H ×2 at 0.7189 0.1823 0.8301; neighbours 1 O at 0.98 Å
H ×2 at 0.8304 0.3488 0.9690; neighbours 1 O at 0.98 Å
O ×2 at 0.1158 0.0128 0.7133; neighbours 1 P at 1.52 Å, 3 Ca at 2.42–2.97 Å
O ×2 at 0.3634 0.8639 0.8631; neighbours 1 H at 0.99 Å, 1 P at 1.57 Å, 1 Ca at 3.04 Å
O ×2 at 0.3059 0.8054 0.5251; neighbours 1 P at 1.53 Å, 1 Be at 1.62 Å, 1 Ca at 2.42 Å
O ×2 at 0.4743 0.1215 0.7140; neighbours 1 P at 1.52 Å, 1 Be at 1.63 Å
O ×2 at 0.9286 0.5862 0.6683; neighbours 1 P at 1.52 Å, 2 Ca at 2.30–2.50 Å
O ×2 at 0.6818 0.7438 0.5427; neighbours 1 P at 1.55 Å, 1 Be at 1.60 Å, 1 Ca at 2.47 Å
O ×2 at 0.7324 0.7840 0.8783; neighbours 1 P at 1.53 Å, 1 Ca at 2.30 Å
O ×2 at 0.5776 0.4760 0.6980; neighbours 1 P at 1.53 Å, 1 Be at 1.60 Å
O ×2 at 0.2486 0.4467 0.8743; neighbours 2 H at 0.98 Å, 1 Ca at 2.45 Å
O ×2 at 0.8508 0.2417 0.8752; neighbours 2 H at 0.98 Å, 2 Ca at 2.46–2.52 Å
Volume 378.0 Å³ per formula unit, formation energy -2103 kcal/mol